Crystal structures of Eu2AuGe3 (computed, ±4 kJ/mol)

a) Fmmm, 140.7 Å³ per formula unit, relative energy 0.0 kJ/mol; a = 8.557 Å, b = 8.885 Å, c = 14.809 Å
   Eu (0.500, 0.748, 0.000): 10 Ge at 3.29–3.34 Å, 2 Au at 3.33 Å, 8 Eu at 4.28–4.48 Å
   Eu (0.250, 0.750, 0.750): 4 Au at 3.32 Å, 8 Ge at 3.33 Å, 8 Eu at 4.28–4.44 Å
   Ge (0.500, 0.000, 0.665): 2 Ge at 2.45 Å, 1 Au at 2.49 Å, 6 Eu at 3.29–3.33 Å
   Ge (0.749, 0.000, 0.582): 2 Ge at 2.44 Å, 1 Au at 2.49 Å, 6 Eu at 3.30–3.34 Å
   Au (0.000, 0.000, 0.667): 3 Ge at 2.49 Å, 6 Eu at 3.32 Å

b) P-6m2, 143.2 Å³ per formula unit, relative energy 61.0 kJ/mol; a = 4.352 Å, c = 8.728 Å
   Eu (0.333, 0.667, 0.243): 9 Ge at 3.29–3.37 Å, 3 Au at 3.29 Å, 8 Eu at 4.24–4.49 Å
   Ge (0.667, 0.333, 0.500): 3 Ge at 2.51 Å, 6 Eu at 3.37 Å
   Ge (0.000, 0.000, 0.000): 3 Au at 2.51 Å, 6 Eu at 3.29 Å
   Ge (0.000, 0.000, 0.500): 3 Ge at 2.51 Å, 6 Eu at 3.37 Å
   Au (0.667, 0.333, 0.000): 3 Ge at 2.51 Å, 6 Eu at 3.29 Å